Relaxed crystal structures (calculated, from a machine-learned potential, ±0.05 eV/atom)

### MgNb2P2O10
Space group Cm (No. 8), 30 atoms in the conventional cell
Cell: a = 9.667 Å, b = 9.191 Å, c = 4.076 Å, β = 93.10 °
Mg ×2 at 0.0237 0.5000 0.0207; neighbours 6 O at 1.99–2.37 Å
Nb ×2 at 0.2557 0.0000 0.2648; neighbours 6 O at 1.83–2.29 Å
Nb ×2 at 0.2747 0.5000 0.6521; neighbours 6 O at 1.80–2.35 Å
P ×4 at 0.0170 0.2474 0.5175; neighbours 4 O at 1.51–1.55 Å
O ×4 at 0.1077 0.3490 0.7421; neighbours 1 P at 1.55 Å, 1 Mg at 1.99 Å, 1 Nb at 2.18 Å
O ×4 at 0.9218 0.1569 0.7190; neighbours 1 P at 1.51 Å, 1 Nb at 2.03 Å
O ×2 at 0.2351 0.5000 0.2149; neighbours 2 Nb at 1.80–2.35 Å, 1 Mg at 2.15 Å
O ×2 at 0.2884 0.0000 0.8266; neighbours 2 Nb at 1.83–2.29 Å, 1 Mg at 2.37 Å
O ×4 at 0.1099 0.1551 0.3166; neighbours 1 P at 1.51 Å, 1 Nb at 2.02 Å
O ×4 at 0.4295 0.1494 0.2931; neighbours 1 P at 1.54 Å, 1 Mg at 2.01 Å, 1 Nb at 2.17 Å
Volume 180.8 Å³ per formula unit, formation energy -2.637 eV/atom

### Mg6AlBi
Space group Amm2 (No. 38), 16 atoms in the conventional cell
Cell: a = 5.147 Å, b = 6.464 Å, c = 10.906 Å
Mg ×4 at 0.5000 0.7486 0.0848; neighbours 2 Al at 3.13–3.21 Å, 8 Mg at 3.16–3.25 Å, 2 Bi at 3.17 Å
Mg ×4 at 0.0000 0.7633 0.9168; neighbours 8 Mg at 3.06–3.40 Å, 2 Al at 3.14 Å, 2 Bi at 3.21 Å
Mg ×2 at 0.0000 0.5000 0.1685; neighbours 10 Mg at 3.11–3.23 Å, 2 Al at 3.12 Å
Mg ×2 at 0.0000 0.5000 0.6631; neighbours 10 Mg at 3.09–3.25 Å, 2 Bi at 3.18 Å
Al ×2 at 0.5000 0.5000 0.3310; neighbours 10 Mg at 3.12–3.21 Å, 2 Bi at 3.23 Å
Bi ×2 at 0.5000 0.5000 0.8343; neighbours 10 Mg at 3.17–3.21 Å, 2 Al at 3.23 Å
Volume 181.4 Å³ per formula unit, formation energy -0.009 eV/atom

### H3S
Space group Imm2 (No. 44), 8 atoms in the conventional cell
Cell: a = 4.163 Å, b = 4.722 Å, c = 3.752 Å
H ×2 at 0.5000 0.5000 0.0358
H ×4 at 0.5000 0.2131 0.7360; neighbours 1 S at 1.36 Å
S ×2 at 0.0000 0.5000 0.9921; neighbours 2 H at 1.36 Å
Volume 36.9 Å³ per formula unit, formation energy 0.391 eV/atom

### MgZn
Space group Amm2 (No. 38), 12 atoms in the conventional cell
Cell: a = 4.801 Å, b = 3.060 Å, c = 14.869 Å
Mg ×2 at 0.5000 0.0000 0.0017; neighbours 4 Zn at 2.87–2.94 Å, 8 Mg at 2.98–3.06 Å
Mg ×2 at 0.5000 0.0000 0.3261; neighbours 8 Zn at 2.83–2.99 Å, 4 Mg at 3.03–3.06 Å
Mg ×2 at 0.0000 0.5000 0.0609; neighbours 6 Zn at 2.85–3.00 Å, 6 Mg at 2.98–3.06 Å
Zn ×2 at 0.5000 0.5000 0.1649; neighbours 6 Mg at 2.84–2.87 Å, 4 Zn at 2.99 Å
Zn ×2 at 0.0000 0.5000 0.3875; neighbours 2 Zn at 2.85 Å, 8 Mg at 2.94–3.00 Å
Zn ×2 at 0.0000 0.0000 0.2254; neighbours 4 Mg at 2.83–2.88 Å, 6 Zn at 2.85–2.99 Å
Volume 36.4 Å³ per formula unit, formation energy 0.019 eV/atom

### NaTbH2CP2O7
Space group P2_1/c (No. 14), 56 atoms in the conventional cell
Cell: a = 6.678 Å, b = 15.016 Å, c = 6.552 Å, β = 92.01 °
Na ×4 at 0.7981 0.9766 0.3577; neighbours 5 O at 2.27–2.42 Å
Tb ×4 at 0.6619 0.1020 0.9115; neighbours 8 O at 2.23–2.60 Å
P ×4 at 0.8287 0.9116 0.8614; neighbours 3 O at 1.51–1.55 Å, 1 C at 1.80 Å
P ×4 at 0.5165 0.1615 0.4064; neighbours 3 O at 1.52 Å, 1 C at 1.81 Å
H ×4 at 0.2931 0.2361 0.1740; neighbours 1 C at 1.09 Å
H ×4 at 0.1647 0.2018 0.3896; neighbours 1 C at 1.09 Å
C ×4 at 0.2751 0.1809 0.2798; neighbours 2 H at 1.09 Å, 2 P at 1.80–1.81 Å
O ×4 at 0.6394 0.1052 0.2649; neighbours 1 P at 1.52 Å, 1 Na at 2.27 Å, 1 Tb at 2.33 Å
O ×4 at 0.3266 0.0550 0.9856; neighbours 1 P at 1.55 Å, 2 Tb at 2.41–2.45 Å, 1 Na at 2.42 Å
O ×4 at 0.6082 0.2474 0.9489; neighbours 1 P at 1.52 Å, 1 Tb at 2.23 Å
O ×4 at 0.9841 0.1202 0.0260; neighbours 1 P at 1.51 Å, 1 Tb at 2.27 Å
O ×4 at 0.8598 0.9892 0.7137; neighbours 1 P at 1.53 Å, 2 Na at 2.36–2.40 Å, 1 Tb at 2.53 Å
O ×4 at 0.4801 0.1124 0.6060; neighbours 1 P at 1.53 Å, 1 Na at 2.31 Å, 1 Tb at 2.31 Å
O ×4 at 0.8975 0.1761 0.6529; neighbours 1 Tb at 2.60 Å
Volume 164.2 Å³ per formula unit, formation energy -1.958 eV/atom

### NaTiF3
Space group Pm-3m (No. 221), 5 atoms in the conventional cell
Cell: a = 4.153 Å
Na ×1 at 0.0000 0.0000 0.0000; neighbours 12 F at 2.94 Å
Ti ×1 at 0.5000 0.5000 0.5000; neighbours 6 F at 2.08 Å
F ×3 at 0.5000 0.0000 0.5000; neighbours 2 Ti at 2.08 Å, 4 Na at 2.94 Å
Volume 71.6 Å³ per formula unit, formation energy -2.922 eV/atom